Isostructural T2Sn2O7, T = La, Eu, Dy and Ho, Fd-3m (No. 227) (calculated, machine-learned potential, ±0.03 eV/atom)

| compound | a (Å) | volume per formula unit (Å³) | T–O distance (Å) | energy of formation (eV/atom) |
| --- | --- | --- | --- | --- |
| La2Sn2O7 | 10.666 | 151.7 | 2.31 | -2.909 |
| Eu2Sn2O7 | 10.439 | 142.2 | 2.26 | -2.762 |
| Dy2Sn2O7 | 10.354 | 138.8 | 2.24 | -2.944 |
| Ho2Sn2O7 | 10.329 | 137.7 | 2.24 | -2.952 |